Relaxed crystal structures (calculated, ±1.2 kcal/mol per atom)

### Na6MgTi3Si2P4O24
Space group P1 (No. 1), 40 atoms in the conventional cell
Cell: a = 8.728 Å, b = 8.741 Å, c = 8.745 Å, α = 60.03 °, β = 89.64 °, γ = 60.17 °
Na ×1 at 0.4940 0.5034 0.0025; neighbours 6 O at 2.38–2.51 Å
Na ×1 at 0.9966 0.4970 0.5105; neighbours 6 O at 2.32–2.52 Å
Na ×1 at 0.5906 0.0324 0.2173; neighbours 8 O at 2.30–3.05 Å
Na ×1 at 0.3831 0.9903 0.7674; neighbours 7 O at 2.28–2.77 Å
Na ×1 at 0.1278 0.6111 0.7629; neighbours 7 O at 2.25–2.88 Å
Na ×1 at 0.8921 0.3520 0.2418; neighbours 8 O at 2.33–2.77 Å
Mg ×1 at 0.1443 0.2088 0.9396; neighbours 6 O at 1.97–2.27 Å
Ti ×1 at 0.6448 0.2049 0.4433; neighbours 6 O at 1.80–2.07 Å
Ti ×1 at 0.8560 0.7866 0.0604; neighbours 6 O at 1.86–2.10 Å
Ti ×1 at 0.3540 0.7958 0.5554; neighbours 6 O at 1.84–2.11 Å
Si ×1 at 0.2487 0.3003 0.2428; neighbours 4 O at 1.58–1.67 Å
Si ×1 at 0.7475 0.7034 0.7533; neighbours 4 O at 1.57–1.66 Å
P ×1 at 0.9647 0.9867 0.2613; neighbours 4 O at 1.50–1.57 Å
P ×1 at 0.0352 0.0083 0.7373; neighbours 4 O at 1.50–1.56 Å
P ×1 at 0.5376 0.7121 0.2392; neighbours 4 O at 1.50–1.56 Å
P ×1 at 0.4707 0.2912 0.7545; neighbours 4 O at 1.52–1.54 Å
O ×1 at 0.4243 0.3084 0.2856; neighbours 1 Si at 1.62 Å, 1 Ti at 1.87 Å, 2 Na at 2.49 Å
O ×1 at 0.7179 0.7066 0.2520; neighbours 1 P at 1.55 Å, 1 Ti at 2.10 Å, 3 Na at 2.33–2.74 Å
O ×1 at 0.5594 0.7104 0.7277; neighbours 1 Si at 1.63 Å, 1 Ti at 1.90 Å, 2 Na at 2.36–2.46 Å
O ×1 at 0.2925 0.3021 0.7335; neighbours 1 P at 1.52 Å, 1 Mg at 2.27 Å, 3 Na at 2.28–2.50 Å
O ×1 at 0.1181 0.8426 0.4511; neighbours 1 P at 1.55 Å, 1 Ti at 2.01 Å, 1 Na at 2.42 Å
O ×1 at 0.0088 0.1268 0.1104; neighbours 1 P at 1.50 Å, 1 Mg at 1.97 Å, 1 Na at 2.55 Å
O ×1 at 0.8898 0.1365 0.5501; neighbours 1 P at 1.52 Å, 1 Ti at 2.00 Å, 1 Na at 2.40 Å
O ×1 at 0.9746 0.8824 0.8944; neighbours 1 P at 1.56 Å, 1 Ti at 1.87 Å, 1 Na at 2.88 Å
O ×1 at 0.5878 0.5078 0.2580; neighbours 1 P at 1.53 Å, 1 Ti at 2.07 Å, 2 Na at 2.35–2.41 Å
O ×1 at 0.0600 0.4957 0.2297; neighbours 1 Si at 1.63 Å, 1 Ti at 1.90 Å, 2 Na at 2.33–2.52 Å
O ×1 at 0.4341 0.4838 0.7504; neighbours 1 P at 1.53 Å, 1 Ti at 2.07 Å, 2 Na at 2.36–2.38 Å
O ×1 at 0.9277 0.5214 0.7577; neighbours 1 Si at 1.57 Å, 1 Mg at 2.03 Å, 2 Na at 2.25–2.32 Å
O ×1 at 0.4785 0.7193 0.4056; neighbours 1 P at 1.56 Å, 1 Ti at 1.86 Å, 1 Na at 3.05 Å
O ×1 at 0.2476 0.2966 0.0640; neighbours 1 Si at 1.58 Å, 1 Mg at 2.03 Å, 2 Na at 2.35–2.48 Å
O ×1 at 0.5428 0.2922 0.5938; neighbours 1 P at 1.53 Å, 1 Ti at 1.85 Å
O ×1 at 0.7660 0.7098 0.9381; neighbours 1 Si at 1.66 Å, 1 Ti at 1.86 Å, 2 Na at 2.52–2.77 Å
O ×1 at 0.3850 0.9071 0.0597; neighbours 1 P at 1.50 Å, 1 Mg at 2.05 Å, 1 Na at 2.28 Å
O ×1 at 0.2734 0.0796 0.4205; neighbours 1 Si at 1.67 Å, 1 Ti at 1.84 Å, 2 Na at 2.77 Å
O ×1 at 0.6248 0.0835 0.9379; neighbours 1 P at 1.54 Å, 1 Ti at 2.00 Å, 1 Na at 2.30 Å
O ×1 at 0.7020 0.9360 0.5826; neighbours 1 Si at 1.64 Å, 1 Ti at 1.80 Å, 1 Na at 2.90 Å
O ×1 at 0.7732 0.1446 0.2652; neighbours 1 P at 1.57 Å, 1 Ti at 2.04 Å, 3 Na at 2.38–2.51 Å
O ×1 at 0.9369 0.8404 0.2347; neighbours 1 P at 1.54 Å, 1 Ti at 2.03 Å, 2 Na at 2.51–2.58 Å
O ×1 at 0.2216 0.8298 0.7493; neighbours 1 P at 1.55 Å, 1 Ti at 2.11 Å, 3 Na at 2.38–2.48 Å
O ×1 at 0.0650 0.1521 0.7587; neighbours 1 P at 1.50 Å, 1 Mg at 2.09 Å, 2 Na at 2.39–2.42 Å
Volume 474.7 Å³ per formula unit, formation energy -2611 kcal/mol

### CrFeAl2
Space group Imm2 (No. 44), 8 atoms in the conventional cell
Cell: a = 2.665 Å, b = 8.324 Å, c = 4.784 Å
Al ×4 at 0.0000 0.7466 0.8358; neighbours 3 Fe at 2.58–2.63 Å, 3 Cr at 2.59–2.62 Å, 6 Al at 2.67–2.74 Å
Cr ×2 at 0.5000 0.0000 0.6663; neighbours 6 Al at 2.59–2.62 Å, 2 Cr at 2.67 Å, 4 Fe at 2.72–2.75 Å
Fe ×2 at 0.5000 0.5000 0.6624; neighbours 6 Al at 2.58–2.63 Å, 2 Fe at 2.67 Å, 4 Cr at 2.72–2.75 Å
Volume 53.1 Å³ per formula unit, formation energy -4 kcal/mol

### Li3Co2O5
Space group P-1 (No. 2), 20 atoms in the conventional cell
Cell: a = 4.846 Å, b = 5.659 Å, c = 6.317 Å, α = 103.73 °, β = 97.42 °, γ = 106.75 °
Li ×1 at 0.5000 0.5000 0.0000; neighbours 6 O at 2.07–2.11 Å
Li ×2 at 0.1145 0.7092 0.1977; neighbours 6 O at 1.98–2.14 Å
Li ×2 at 0.3032 0.0958 0.6023; neighbours 6 O at 1.99–2.13 Å
Li ×1 at 0.5000 0.0000 0.0000; neighbours 6 O at 2.01 Å
Co ×2 at 0.9065 0.8026 0.8037; neighbours 6 O at 1.84–1.92 Å
Co ×2 at 0.6995 0.3989 0.3973; neighbours 6 O at 1.87–1.94 Å
O ×2 at 0.8281 0.8668 0.0938; neighbours 2 Co at 1.84–1.89 Å, 4 Li at 1.98–2.11 Å
O ×2 at 0.3968 0.0778 0.3017; neighbours 2 Co at 1.88–1.90 Å, 4 Li at 1.99–2.08 Å
O ×2 at 0.1830 0.6507 0.8750; neighbours 2 Co at 1.85 Å, 4 Li at 2.02–2.11 Å
O ×2 at 0.6048 0.4708 0.6897; neighbours 3 Co at 1.91–1.94 Å, 3 Li at 2.07–2.10 Å
O ×2 at 0.0011 0.2679 0.4848; neighbours 3 Co at 1.90–1.92 Å, 3 Li at 2.05–2.14 Å
Volume 78.7 Å³ per formula unit, formation energy -400 kcal/mol

### Ca3Mg5Zn10
Space group Cc (No. 9), 72 atoms in the conventional cell
Cell: a = 9.252 Å, b = 15.941 Å, c = 9.513 Å, β = 90.04 °
Ca ×4 at 0.1942 0.3973 0.7493; neighbours 9 Zn at 3.20–3.44 Å, 6 Mg at 3.31–3.36 Å, 2 Ca at 3.56 Å
Ca ×4 at 0.0035 0.7966 0.2473; neighbours 10 Zn at 3.19–3.49 Å, 5 Mg at 3.30–3.37 Å, 2 Ca at 3.56–3.60 Å
Ca ×4 at 0.8086 0.3988 0.7497; neighbours 11 Zn at 3.20–3.40 Å, 4 Mg at 3.23–3.35 Å, 2 Ca at 3.57–3.60 Å
Mg ×4 at 0.2523 0.4185 0.0950; neighbours 6 Zn at 2.83 Å, 3 Mg at 3.02–3.05 Å, 3 Ca at 3.33–3.36 Å
Mg ×4 at 0.0080 0.8614 0.9173; neighbours 7 Zn at 2.93–3.18 Å, 2 Mg at 3.05–3.09 Å, 3 Ca at 3.26–3.36 Å
Mg ×4 at 0.7201 0.5694 0.9119; neighbours 8 Zn at 2.91–3.12 Å, 1 Mg at 3.07 Å, 3 Ca at 3.23–3.35 Å
Mg ×4 at 0.2769 0.5749 0.9109; neighbours 6 Zn at 2.95–3.16 Å, 3 Mg at 3.02–3.05 Å, 3 Ca at 3.31–3.34 Å
Mg ×4 at 0.0002 0.8371 0.5954; neighbours 6 Zn at 2.81–2.87 Å, 3 Mg at 3.05–3.09 Å, 3 Ca at 3.33–3.37 Å
Zn ×4 at 0.7441 0.4205 0.0975; neighbours 6 Zn at 2.69–2.85 Å, 3 Mg at 2.93–3.00 Å, 3 Ca at 3.28–3.38 Å
Zn ×4 at 0.5055 0.4972 0.1961; neighbours 1 Zn at 2.69 Å, 5 Mg at 2.81–3.16 Å, 3 Ca at 3.23–3.37 Å
Zn ×4 at 0.9999 0.6672 0.9921; neighbours 6 Zn at 2.65–2.75 Å, 3 Mg at 3.05–3.18 Å, 3 Ca at 3.19–3.20 Å
Zn ×4 at 0.9973 0.3337 0.0093; neighbours 7 Zn at 2.64–2.85 Å, 2 Mg at 2.84 Å, 3 Ca at 3.20–3.25 Å
Zn ×4 at 0.8505 0.7146 0.7554; neighbours 7 Zn at 2.59–2.81 Å, 3 Mg at 2.84–3.16 Å, 2 Ca at 3.22–3.25 Å
Zn ×4 at 0.9959 0.5680 0.7555; neighbours 7 Zn at 2.60–2.82 Å, 3 Mg at 2.83–2.99 Å, 2 Ca at 3.21–3.28 Å
Zn ×4 at 0.1468 0.2829 0.2573; neighbours 6 Zn at 2.59–2.85 Å, 4 Mg at 2.81–3.04 Å, 2 Ca at 3.26–3.31 Å
Zn ×4 at 0.7487 0.2528 0.0040; neighbours 5 Zn at 2.59–2.82 Å, 3 Mg at 2.87–2.98 Å, 4 Ca at 3.32–3.49 Å
Zn ×4 at 0.9957 0.5005 0.5031; neighbours 5 Zn at 2.60–2.80 Å, 3 Mg at 2.84–3.00 Å, 4 Ca at 3.34–3.44 Å
Zn ×4 at 0.7512 0.7498 0.0028; neighbours 4 Zn at 2.59–2.70 Å, 4 Mg at 2.83–3.08 Å, 4 Ca at 3.38–3.42 Å
Volume 350.8 Å³ per formula unit, formation energy -72 kcal/mol

### Ca3W10As2O8
Space group P-1 (No. 2), 46 atoms in the conventional cell
Cell: a = 5.606 Å, b = 11.136 Å, c = 12.265 Å, α = 109.26 °, β = 96.82 °, γ = 96.10 °
Ca ×2 at 0.4623 0.6333 0.3369; neighbours 3 O at 2.21–2.35 Å
Ca ×2 at 0.0685 0.8491 0.2943; neighbours 5 O at 2.31–2.61 Å
Ca ×2 at 0.5986 0.0932 0.2925; neighbours 5 O at 2.31–2.86 Å, 1 As at 3.38 Å
As ×2 at 0.8652 0.2944 0.1727; neighbours 8 W at 2.49–3.43 Å, 1 Ca at 3.38 Å
As ×2 at 0.3015 0.1073 0.5306; neighbours 4 O at 1.67–1.72 Å
W ×2 at 0.3393 0.5718 0.5680; neighbours 2 O at 2.09 Å, 5 W at 2.50–2.86 Å, 1 As at 3.43 Å
W ×2 at 0.0123 0.6970 0.0137; neighbours 1 As at 2.49 Å, 7 W at 2.55–3.02 Å
W ×2 at 0.9898 0.5863 0.4126; neighbours 3 O at 2.05–2.23 Å, 4 W at 2.50–2.80 Å
W ×2 at 0.2289 0.5272 0.0927; neighbours 1 O at 2.25 Å, 7 W at 2.55–2.87 Å
W ×2 at 0.1604 0.0893 0.9837; neighbours 2 O at 2.10 Å, 5 W at 2.65–2.90 Å, 1 As at 3.40 Å
W ×2 at 0.3547 0.8922 0.0138; neighbours 1 O at 2.09 Å, 1 As at 2.59 Å, 5 W at 2.66–2.89 Å
W ×2 at 0.5561 0.7065 0.0648; neighbours 7 W at 2.67–3.02 Å
W ×2 at 0.4118 0.3381 0.1600; neighbours 1 O at 2.06 Å, 2 As at 2.63–3.08 Å, 4 W at 2.67–2.90 Å
W ×2 at 0.7422 0.5199 0.1254; neighbours 1 O at 2.08 Å, 5 W at 2.58–2.87 Å, 1 As at 2.89 Å
W ×2 at 0.1584 0.3650 0.3692; neighbours 2 O at 2.02 Å, 1 As at 2.58 Å, 4 W at 2.64–2.80 Å
O ×2 at 0.0511 0.6025 0.2519; neighbours 3 W at 2.08–2.25 Å, 2 Ca at 2.35–2.61 Å
O ×2 at 0.1655 0.2396 0.5936; neighbours 1 As at 1.72 Å, 1 W at 2.23 Å, 2 Ca at 2.29–2.37 Å
O ×2 at 0.8052 0.9892 0.4014; neighbours 1 As at 1.67 Å, 2 Ca at 2.32–2.44 Å
O ×2 at 0.5984 0.1652 0.5826; neighbours 1 As at 1.69 Å, 2 Ca at 2.21–2.31 Å
O ×2 at 0.2713 0.0611 0.3851; neighbours 1 As at 1.67 Å, 2 Ca at 2.33–2.35 Å
O ×2 at 0.8751 0.2833 0.4233; neighbours 3 W at 2.03–2.09 Å, 1 Ca at 2.44 Å
O ×2 at 0.4293 0.2752 0.3005; neighbours 3 W at 2.02–2.10 Å, 1 Ca at 2.31 Å
O ×2 at 0.1643 0.0198 0.1235; neighbours 3 W at 2.09 Å, 1 Ca at 2.86 Å
Volume 354.6 Å³ per formula unit, formation energy -457 kcal/mol

### NaBaPrSbO6
Space group F-43m (No. 216), 40 atoms in the conventional cell
Cell: a = 8.326 Å
Ba ×4 at 0.7500 0.7500 0.2500; neighbours 12 O at 2.95 Å
Na ×4 at 0.7500 0.7500 0.7500; neighbours 12 O at 2.95 Å
Pr ×4 at 0.0000 0.0000 0.0000; neighbours 6 O at 2.19 Å
Sb ×4 at 0.0000 0.5000 0.0000; neighbours 6 O at 1.98 Å
O ×24 at 0.2626 0.0000 0.0000; neighbours 1 Sb at 1.98 Å, 1 Pr at 2.19 Å, 2 Ba at 2.95 Å, 2 Na at 2.95 Å
Volume 144.3 Å³ per formula unit, formation energy -592 kcal/mol